## V7S8 polymorphs (computed, from a machine-learned potential, ±10 kJ/mol)

1) P1, 218.0 Å³ per formula unit, relative energy 1.6 kJ/mol; a = 5.745 Å, b = 6.594 Å, c = 6.629 Å, α = 119.8 °, β = 90.0 °, γ = 90.0 °
   V: 6 S at 2.27–2.51 Å, 0 to 2 V at 2.75–2.84 Å
   S: 5 to 6 V at 2.27–2.51 Å

2) P3_1, 220.0 Å³ per formula unit, relative energy 0.0 kJ/mol; a = 6.615 Å, c = 17.413 Å
   V: 6 S at 2.27–2.61 Å, 0 to 2 V at 2.75–2.85 Å
   S: 5 to 6 V at 2.27–2.61 Å

3) P1, 220.2 Å³ per formula unit, relative energy 4.9 kJ/mol; a = 6.592 Å, b = 6.636 Å, c = 6.658 Å, α = 60.6 °, β = 75.4 °, γ = 60.2 °
   V: 6 S at 2.26–2.63 Å, 0 to 2 V at 2.78–2.87 Å
   S: 5 to 6 V at 2.26–2.63 Å

* * *

## V9O22 polymorphs (±7 meV/atom)

A) P2_1/m, 374.8 Å³ per formula unit, energy above the lowest 0 meV/atom
   V: 6 O at 1.56–2.64 Å
   O: 1 to 4 V at 1.56–2.64 Å

B) P1, 362.3 Å³ per formula unit, energy above the lowest 69 meV/atom
   V: 4 to 6 O at 1.57–2.39 Å
   O: 1 to 3 V at 1.57–2.39 Å

C) P2_1, 365.4 Å³ per formula unit, energy above the lowest 71 meV/atom
   V: 4 to 6 O at 1.57–2.41 Å
   O: 1 to 3 V at 1.57–2.41 Å

* * *

## VBr3 polymorphs

1) P2_1/m, 105.6 Å³ per formula unit, relative energy 0 meV/atom; a = 7.209 Å, b = 3.354 Å, c = 8.925 Å, β = 101.7 °
   V (0.305, 0.250, 0.228): 6 Br at 2.55 Å
   Br (0.100, 0.750, 0.335): 2 V at 2.55 Å
   Br (0.249, 0.750, 0.007): 2 V at 2.55 Å
   Br (0.569, 0.750, 0.324): 2 V at 2.55 Å
2) Pm, 105.7 Å³ per formula unit, relative energy 0 meV/atom; a = 7.170 Å, b = 3.355 Å, c = 8.975 Å, β = 101.8 °
   V (0.297, 0.000, 0.722): 6 Br at 2.55 Å
   V (0.697, 0.500, 0.273): 6 Br at 2.55 Å
   Br (0.101, 0.500, 0.838): 2 V at 2.55 Å
   Br (0.253, 0.500, 0.504): 2 V at 2.55 Å
   Br (0.561, 0.500, 0.825): 2 V at 2.56 Å
   Br (0.902, 0.000, 0.166): 2 V at 2.55 Å
   Br (0.756, 0.000, 0.493): 2 V at 2.56 Å
   Br (0.432, 0.000, 0.180): 2 V at 2.55 Å

* * *

## VC polymorphs (±1.3 kJ/mol)

a) Fm-3m, 17.9 Å³ per formula unit, energy above the lowest 0.0 kJ/mol; a = 4.151 Å
   V (0.500, 0.000, 0.500): 6 C at 2.08 Å, 12 V at 2.94 Å
   C (0.000, 0.000, 0.500): 6 V at 2.08 Å
b) P6_3/mmc, 17.9 Å³ per formula unit, energy above the lowest 25.6 kJ/mol; a = 2.930 Å, c = 4.813 Å
   V (0.667, 0.333, 0.750): 6 C at 2.08 Å, 12 V at 2.93 Å
   C (0.000, 0.000, 0.500): 6 V at 2.08 Å